## Solid-state reactions, energies at 0 K (computed)

2 MgO + HfF4 = 2 MgF2 + HfO2   -2.37 ± 0.15 eV
3 CaF2 + 2 YI3 = 3 CaI2 + 2 YF3   -1.24 ± 0.12 eV
3 Cs2O + 2 YCl3 = 6 CsCl + Y2O3   -15.90 ± 0.3 eV

---

## Crystal structures (±0.7 kcal/mol per atom)

### MgFe6O11F
Space group Cm (No. 8), 38 atoms in the conventional cell
Cell: a = 8.024 Å, b = 6.104 Å, c = 8.613 Å, β = 90.34 °
Mg ×2; neighbours 1 F at 1.85 Å, 3 O at 1.90–1.97 Å
Fe ×2; neighbours 5 O at 1.81–1.92 Å, 1 F at 2.33 Å
Fe ×2; neighbours 6 O at 1.85–2.19 Å
Fe ×2; neighbours 5 O at 1.74–2.21 Å, 1 F at 1.97 Å
Fe ×2; neighbours 5 O at 1.80–2.10 Å
Fe ×2; neighbours 5 O at 1.86–2.07 Å
Fe ×2; neighbours 5 O at 1.84–1.98 Å
O ×2; neighbours 3 Fe at 1.80–2.19 Å
O ×2; neighbours 2 Fe at 1.74–1.86 Å
O ×2; neighbours 3 Fe at 1.81–2.21 Å
O ×4; neighbours 3 Fe at 1.92–2.10 Å, 1 Mg at 1.97 Å
O ×4; neighbours 3 Fe at 1.85–1.97 Å
O ×4; neighbours 3 Fe at 1.84–1.98 Å
O ×2; neighbours 2 Fe at 1.85–1.88 Å, 1 Mg at 1.90 Å
O ×2; neighbours 3 Fe at 1.84–2.00 Å
F ×2; neighbours 1 Mg at 1.85 Å, 2 Fe at 1.97–2.33 Å
Volume 210.9 Å³ per formula unit, formation energy -690 kcal/mol

### MgVSi2O6
Space group C2/c (No. 15), 40 atoms in the conventional cell
Cell: a = 10.072 Å, b = 8.818 Å, c = 5.307 Å, β = 111.93 °
Mg ×4; neighbours 6 O at 2.02–2.31 Å
V ×4; neighbours 6 O at 2.08–2.18 Å
Si ×8; neighbours 4 O at 1.58–1.66 Å
O ×8; neighbours 2 Si at 1.65–1.66 Å, 1 Mg at 2.31 Å
O ×8; neighbours 1 Si at 1.58 Å, 1 Mg at 2.02 Å, 1 V at 2.08 Å
O ×8; neighbours 1 Si at 1.61 Å, 1 Mg at 2.05 Å, 2 V at 2.12–2.18 Å
Volume 109.3 Å³ per formula unit, formation energy -689 kcal/mol

---

## Solid-state reactions, energies at 0 K

3 MgO + 2 YBr3 = 3 MgBr2 + Y2O3
Formation energies (kJ/mol): MgO -603.7; YBr3 -834.0; MgBr2 -512.0; Y2O3 -1923.9.
ΔE = 3×(-512.0) + 1×(-1923.9) − 3×(-603.7) − 2×(-834.0) ≈ 19 ± 20 kJ/mol

Be3N2 + Nd2Te3 = 3 BeTe + 2 NdN
Formation energies (kJ/mol): Be3N2 -601.0; Nd2Te3 -831.3; BeTe -107.8; NdN -304.8.
ΔE = 3×(-107.8) + 2×(-304.8) − 1×(-601.0) − 1×(-831.3) ≈ 499 ± 30 kJ/mol

3 SrSe + Sc2S3 = 3 SrS + Sc2Se3
Formation energies (kJ/mol): SrSe -459.5; Sc2S3 -1068.4; SrS -479.6; Sc2Se3 -950.3.
ΔE = 3×(-479.6) + 1×(-950.3) − 3×(-459.5) − 1×(-1068.4) ≈ 58 ± 30 kJ/mol

3 ZnI2 + Y2Te3 = 3 ZnTe + 2 YI3
Formation energies (kJ/mol): ZnI2 -217.1; Y2Te3 -811.8; ZnTe -117.2; YI3 -631.4.
ΔE = 3×(-117.2) + 2×(-631.4) − 3×(-217.1) − 1×(-811.8) ≈ -151 ± 40 kJ/mol

3 SrF2 + Ga2Te3 = 3 SrTe + 2 GaF3
Formation energies (kJ/mol): SrF2 -1231.9; Ga2Te3 -197.2; SrTe -390.1; GaF3 -1135.1.
ΔE = 3×(-390.1) + 2×(-1135.1) − 3×(-1231.9) − 1×(-197.2) ≈ 452 ± 40 kJ/mol

3 ZnBr2 + 2 AlI3 = 3 ZnI2 + 2 AlBr3
Formation energies (kJ/mol): ZnBr2 -320; AlI3 -303; ZnI2 -217; AlBr3 -497.
ΔE = 3×(-217) + 2×(-497) − 3×(-320) − 2×(-303) = -79 ± 12 kJ/mol

---

## Lowest-energy products of mixtures of solids, 0 K

MgO + V: no products of lower energy found

K2Se + ZnSe ⟶ K2ZnSe2
Formation energies (kJ/mol): K2Se -370.65; ZnSe -178.11; K2ZnSe2 -599.30.
ΔE = 1×(-599.30) − 1×(-370.65) − 1×(-178.11) ≈ -51 ± 14 kJ/mol

MoTe2 + 4 Cs ⟶ Mo + 2 Cs2Te
Formation energies (kJ/mol): MoTe2 -98.8; Cs 0.0; Mo 0.0; Cs2Te -354.6.
ΔE = 1×(0.0) + 2×(-354.6) − 1×(-98.8) − 4×(0.0) ≈ -610 ± 30 kJ/mol